# Polymorphs of BaCaLaSbO6 (computed, ±7 meV/atom)

A) P-1, 150.2 Å³ per formula unit, relative energy 0 meV/atom
   Ba: 10 O at 2.63–3.29 Å
   Ca: 8 O at 2.39–3.14 Å
   La: 6 O at 2.32–2.42 Å
   Sb: 6 O at 1.97–2.01 Å
   O: 1 Sb at 1.97–2.01 Å, 1 La at 2.32–2.42 Å, 1 to 2 Ca at 2.39–3.14 Å, 1 to 2 Ba at 2.63–3.29 Å
B) F-43m, 156.2 Å³ per formula unit, relative energy 107 meV/atom
   Ba: 12 O at 3.03 Å
   Ca: 12 O at 3.03 Å
   La: 6 O at 2.31 Å
   Sb: 6 O at 1.96 Å
   O: 1 Sb at 1.96 Å, 1 La at 2.31 Å, 2 Ca at 3.03 Å, 2 Ba at 3.03 Å
C) Pnnn, 150.7 Å³ per formula unit, relative energy 6 meV/atom
   Ba: 12 O at 2.62–3.57 Å
   Ca: 4 to 8 O at 2.40–3.04 Å
   La: 6 O at 2.32–2.39 Å
   Sb: 6 O at 1.97–2.00 Å
   O: 1 Sb at 1.97–2.00 Å, 1 La at 2.32–2.39 Å, 2 Ba at 2.62–3.57 Å, 1 Ca at 2.40–3.04 Å

* * *

# LaE4Sb12 (Im-3), E = Fe, Ru and Os (±0.05 eV/atom)

LaFe4Sb12: a 9.094 Å; volume per formula unit 376.0 Å³; E–Sb distance 2.54 Å; energy of formation -0.261 eV/atom. LaRu4Sb12: a 9.250 Å; volume per formula unit 395.8 Å³; E–Sb distance 2.61 Å; energy of formation -0.429 eV/atom. LaOs4Sb12: a 9.286 Å; volume per formula unit 400.4 Å³; E–Sb distance 2.62 Å; energy of formation -0.271 eV/atom.

* * *

# Polymorphs of Mg6LaSb (±5 kJ/mol)

A) Pm, 202.2 Å³ per formula unit, energy above the lowest 0.0 kJ/mol
   La: 2 Sb at 3.12–3.22 Å, 12 Mg at 3.34–4.23 Å, 2 La at 5.01 Å
   Mg: 8 Mg at 3.14–3.50 Å, 1 Sb at 3.33 Å, 2 La at 3.34–3.40 Å
   Mg: 8 Mg at 3.03–3.25 Å, 1 Sb at 3.22 Å, 2 La at 3.66–4.23 Å
   Mg: 2 Sb at 2.95 Å, 7 Mg at 3.06–3.48 Å, 2 La at 3.36 Å
   Mg: 6 Mg at 3.06–3.42 Å, 2 La at 3.46 Å
   Mg: 9 Mg at 3.03–3.48 Å, 2 La at 3.37 Å
   Mg: 8 Mg at 3.13–3.50 Å, 2 Sb at 3.23 Å, 2 La at 3.56 Å
   Sb: 6 Mg at 2.95–3.33 Å, 2 La at 3.12–3.22 Å

B) Amm2, 201.5 Å³ per formula unit, energy above the lowest 10.2 kJ/mol
   La: 2 Sb at 3.30 Å, 14 Mg at 3.31–4.29 Å, 2 La at 4.92 Å
   Mg: 6 Mg at 2.96–3.32 Å, 2 Sb at 3.13 Å, 2 La at 3.47–3.62 Å
   Mg: 8 Mg at 3.09–3.27 Å, 2 La at 3.31 Å
   Mg: 1 Sb at 3.00 Å, 7 Mg at 3.01–3.32 Å, 2 La at 3.34 Å
   Mg: 8 Mg at 3.09–3.32 Å, 2 Sb at 3.38 Å, 4 La at 4.29 Å
   Sb: 8 Mg at 3.00–3.38 Å, 2 La at 3.30 Å

* * *

# Crystal structures (±1.2 kcal/mol per atom)

CaLa2SbO6
Space group R-3 (No. 148), 30 atoms in the conventional cell
Cell: a = 6.012 Å, c = 14.345 Å
Ca ×3 at 0.3333 0.6667 0.1667; neighbours 6 O at 2.31 Å
La ×6 at 0.3333 0.6667 0.4345; neighbours 9 O at 2.36–3.38 Å
Sb ×3 at 0.6667 0.3333 0.3333; neighbours 6 O at 2.12 Å
O ×18 at 0.6984 0.9586 0.0881; neighbours 1 Sb at 2.12 Å, 1 Ca at 2.31 Å, 3 La at 2.36–3.38 Å
Volume 149.7 Å³ per formula unit, formation energy -661 kcal/mol

---

SrOs7N10
Space group Pc (No. 7), 36 atoms in the conventional cell
Cell: a = 6.953 Å, b = 7.251 Å, c = 10.217 Å, β = 108.55 °
Sr ×2 at 0.8699 0.5768 0.6618; neighbours 8 N at 2.59–3.33 Å
Os ×2 at 0.5170 0.4466 0.8307; neighbours 4 N at 1.86–2.06 Å, 1 Os at 2.62 Å
Os ×2 at 0.3340 0.5287 0.0231; neighbours 4 N at 1.86–2.00 Å, 1 Os at 2.69 Å
Os ×2 at 0.1874 0.8455 0.0903; neighbours 4 N at 1.89–2.01 Å, 1 Os at 2.69 Å
Os ×2 at 0.6552 0.8862 0.0082; neighbours 4 N at 1.87–2.00 Å
Os ×2 at 0.8705 0.1140 0.7972; neighbours 4 N at 1.81–1.99 Å, 1 Os at 2.70 Å
Os ×2 at 0.2678 0.2011 0.8747; neighbours 4 N at 1.96–2.05 Å, 2 Os at 2.62–2.70 Å
Os ×2 at 0.4982 0.8895 0.6763; neighbours 4 N at 1.87–1.97 Å
N ×2 at 0.7515 0.3254 0.8267; neighbours 2 Os at 1.81–1.86 Å, 2 Sr at 2.78–3.33 Å
N ×2 at 0.5745 0.6352 0.9836; neighbours 3 Os at 1.90–2.02 Å, 1 Sr at 2.74 Å
N ×2 at 0.2186 0.4660 0.8238; neighbours 3 Os at 1.99–2.06 Å, 1 Sr at 2.59 Å
N ×2 at 0.0824 0.6000 0.0335; neighbours 2 Os at 1.86–1.94 Å, 1 Sr at 2.60 Å
N ×2 at 0.3251 0.0131 0.7548; neighbours 3 Os at 1.87–1.96 Å
N ×2 at 0.4682 0.6228 0.6784; neighbours 3 Os at 1.91–1.96 Å, 1 Sr at 2.87 Å
N ×2 at 0.9235 0.9007 0.1241; neighbours 3 Os at 1.87–2.01 Å
N ×2 at 0.1116 0.0212 0.9461; neighbours 3 Os at 1.89–1.99 Å
N ×2 at 0.7329 0.8927 0.8358; neighbours 3 Os at 1.91–2.00 Å, 1 Sr at 3.22 Å
N ×2 at 0.5538 0.1371 0.0002; neighbours 3 Os at 1.94–2.05 Å, 1 Sr at 3.09 Å
Volume 244.2 Å³ per formula unit, formation energy 281 kcal/mol

---

CeRu4As12
Space group Im-3 (No. 204), 34 atoms in the conventional cell
Cell: a = 8.469 Å
Ce ×2 at 0.5000 0.5000 0.5000; neighbours 12 As at 3.22 Å, 8 Ru at 3.67 Å
As ×24 at 0.1508 0.3505 0.5000; neighbours 2 Ru at 2.43 Å, 2 As at 2.53–2.55 Å, 1 Ce at 3.22 Å
Ru ×8 at 0.2500 0.2500 0.2500; neighbours 6 As at 2.43 Å, 2 Ce at 3.67 Å
Volume 303.7 Å³ per formula unit, formation energy -219 kcal/mol

---

CaCr2N4
Space group P1 (No. 1), 84 atoms in the conventional cell
Cell: a = 9.831 Å, b = 9.894 Å, c = 10.110 Å, α = 90.27 °, β = 90.60 °, γ = 90.48 °
Ca: neighbours 8 to 12 N at 2.36–3.20 Å
Cr: neighbours 4 to 5 N at 1.65–2.58 Å, 0 to 2 Cr at 2.56–2.61 Å
N: neighbours 2 to 3 Cr at 1.65–2.58 Å, 2 to 3 Ca at 2.36–3.20 Å
Volume 81.9 Å³ per formula unit, formation energy -59 kcal/mol

---

Na2ZrNbSi2PO12
Space group Cc (No. 9), 76 atoms in the conventional cell
Cell: a = 15.388 Å, b = 8.943 Å, c = 9.007 Å, β = 124.91 °
Na ×4 at 0.1821 0.0590 0.7575; neighbours 7 O at 2.38–2.87 Å
Na ×4 at 0.2610 0.2712 0.5001; neighbours 6 O at 2.37–2.76 Å
Zr ×4 at 0.6046 0.7518 0.0674; neighbours 6 O at 1.95–2.13 Å
Nb ×4 at 0.3938 0.2479 0.9355; neighbours 6 O at 1.91–2.12 Å
Si ×4 at 0.4975 0.4606 0.7579; neighbours 4 O at 1.60–1.66 Å
Si ×4 at 0.8520 0.4016 0.7409; neighbours 4 O at 1.59–1.65 Å
P ×4 at 0.1475 0.3927 0.7524; neighbours 4 O at 1.51–1.56 Å
O ×4 at 0.1593 0.3499 0.9246; neighbours 1 P at 1.51 Å, 1 Zr at 2.09 Å
O ×4 at 0.0780 0.0530 0.9389; neighbours 1 Si at 1.60 Å, 1 Zr at 2.03 Å, 2 Na at 2.56–2.87 Å
O ×4 at 0.9646 0.3402 0.9016; neighbours 1 Si at 1.59 Å, 1 Zr at 1.95 Å
O ×4 at 0.8392 0.6343 0.0491; neighbours 1 Si at 1.65 Å, 1 Nb at 1.94 Å, 1 Na at 2.43 Å
O ×4 at 0.9314 0.9177 0.0891; neighbours 1 Si at 1.66 Å, 1 Nb at 1.91 Å
O ×4 at 0.0396 0.6672 0.0867; neighbours 1 P at 1.56 Å, 1 Nb at 1.98 Å
O ×4 at 0.7596 0.6693 0.2509; neighbours 1 Si at 1.61 Å, 1 Zr at 2.11 Å, 2 Na at 2.38–2.41 Å
O ×4 at 0.5712 0.6450 0.2294; neighbours 1 Si at 1.61 Å, 1 Zr at 2.04 Å, 2 Na at 2.41–2.76 Å
O ×4 at 0.1573 0.4400 0.2442; neighbours 1 P at 1.51 Å, 1 Zr at 2.13 Å, 1 Na at 2.43 Å
O ×4 at 0.2334 0.3110 0.7452; neighbours 1 P at 1.54 Å, 1 Nb at 2.12 Å, 2 Na at 2.41–2.50 Å
O ×4 at 0.4140 0.3622 0.7715; neighbours 1 Si at 1.62 Å, 1 Nb at 1.96 Å, 1 Na at 2.37 Å
O ×4 at 0.8467 0.5838 0.7571; neighbours 1 Si at 1.64 Å, 1 Nb at 1.98 Å, 2 Na at 2.53 Å
Volume 254.1 Å³ per formula unit, formation energy -1298 kcal/mol

---

Dy2RuCu
Space group Fm-3m (No. 225), 16 atoms in the conventional cell
Cell: a = 6.798 Å
Dy ×8 at 0.2500 0.2500 0.7500; neighbours 4 Ru at 2.94 Å, 4 Cu at 2.94 Å, 6 Dy at 3.40 Å
Cu ×4 at 0.5000 0.0000 0.0000; neighbours 8 Dy at 2.94 Å, 6 Ru at 3.40 Å
Ru ×4 at 0.0000 0.0000 0.0000; neighbours 8 Dy at 2.94 Å, 6 Cu at 3.40 Å
Volume 78.5 Å³ per formula unit, formation energy -30 kcal/mol

* * *

# Polymorphs of Ca2LaSbO6 (±7 meV/atom)

a) Fm-3m, 152.0 Å³ per formula unit, relative energy 349 meV/atom; a = 8.472 Å
   Ca: 12 O at 3.00 Å
   La: 6 O at 2.29 Å
   Sb: 6 O at 1.95 Å
   O: 1 Sb at 1.95 Å, 1 La at 2.29 Å, 4 Ca at 3.00 Å

b) P4/mnc, 143.5 Å³ per formula unit, relative energy 195 meV/atom; a = 5.825 Å, c = 8.460 Å
   Ca: 8 O at 2.53–2.92 Å
   La: 6 O at 2.27–2.37 Å
   Sb: 6 O at 1.96–1.98 Å
   O: 1 Sb at 1.96–1.98 Å, 1 La at 2.27–2.37 Å, 2 to 4 Ca at 2.53–2.92 Å

c) Pn-3, 143.1 Å³ per formula unit, relative energy 147 meV/atom; a = 8.303 Å
   Ca: 8 to 12 O at 2.32–3.09 Å
   La: 6 O at 2.36 Å
   Sb: 6 O at 1.98 Å
   O: 1 Sb at 1.98 Å, 3 Ca at 2.32–3.09 Å, 1 La at 2.36 Å

d) Pc, 134.8 Å³ per formula unit, relative energy 0 meV/atom; a = 5.648 Å, b = 5.876 Å, c = 9.892 Å, β = 124.8 °
   Ca: 6 to 8 O at 2.25–2.97 Å
   La: 9 O at 2.38–3.41 Å
   Sb: 6 O at 1.97–2.00 Å
   O: 1 Sb at 1.97–2.00 Å, 2 to 3 Ca at 2.25–2.97 Å, 1 to 2 La at 2.38–3.41 Å

e) P2_1/c, 138.5 Å³ per formula unit, relative energy 71 meV/atom; a = 5.661 Å, b = 5.962 Å, c = 9.945 Å, β = 124.4 °
   Ca: 7 O at 2.33–2.87 Å
   La: 6 O at 2.33–2.42 Å
   Sb: 6 O at 1.97–2.01 Å
   O: 1 Sb at 1.97–2.01 Å, 1 La at 2.33–2.42 Å, 2 to 3 Ca at 2.33–2.87 Å

* * *

# Polymorphs of Ba2LaSbO6 (±6 kJ/mol)

a) Fm-3m, 160.0 Å³ per formula unit, relative energy 9.5 kJ/mol; a = 8.618 Å
   Ba (0.250, 0.750, 0.250): 12 O at 3.05 Å
   La (0.000, 0.500, 0.000): 6 O at 2.33 Å
   Sb (0.000, 0.500, 0.500): 6 O at 1.98 Å
   O (0.771, 0.000, 0.000): 1 Sb at 1.98 Å, 1 La at 2.33 Å, 4 Ba at 3.05 Å

b) C2/m, 158.9 Å³ per formula unit, relative energy 0.0 kJ/mol; a = 10.491 Å, b = 6.056 Å, c = 6.122 Å, β = 125.2 °
   Ba (0.752, 0.000, 0.756): 12 O at 2.73–3.40 Å
   La (0.500, 0.500, 0.500): 6 O at 2.35 Å
   Sb (0.000, 0.500, 0.000): 6 O at 1.99 Å
   O (0.228, 0.500, 0.287): 1 Sb at 1.99 Å, 1 La at 2.36 Å, 4 Ba at 2.73–3.40 Å
   O (0.532, 0.231, 0.805): 1 Sb at 1.99 Å, 1 La at 2.35 Å, 4 Ba at 2.83–3.29 Å

c) Pn-3, 159.6 Å³ per formula unit, relative energy 6.8 kJ/mol; a = 8.611 Å; origin choice 2
   Ba (0.250, 0.250, 0.250): 12 O at 3.05 Å
   Ba (0.750, 0.750, 0.250): 12 O at 2.83–3.27 Å
   La (0.500, 0.500, 0.500): 6 O at 2.34 Å
   Sb (0.000, 0.000, 0.000): 6 O at 1.98 Å
   O (0.983, 0.018, 0.229): 1 Sb at 1.98 Å, 1 La at 2.34 Å, 4 Ba at 2.83–3.27 Å

d) R-3, 158.9 Å³ per formula unit, relative energy 0.2 kJ/mol; a = 6.108 Å, c = 14.751 Å
   Ba (0.333, 0.667, 0.415): 12 O at 2.76–3.36 Å
   La (0.000, 0.000, 0.000): 6 O at 2.35 Å
   Sb (0.333, 0.667, 0.167): 6 O at 1.99 Å
   O (0.232, 0.867, 0.089): 1 Sb at 1.99 Å, 1 La at 2.35 Å, 4 Ba at 2.76–3.36 Å

* * *

# Reaction energies between solids at 0 K

2 La2Se3 + Zr3N4 = 4 LaN + 3 ZrSe2   9.84 ± 0.6 eV
4 NaBr + HfTe2 = 2 Na2Te + HfBr4   3.68 ± 0.3 eV
2 RbCl + CdI2 = 2 RbI + CdCl2   0.17 ± 0.05 eV
2 Na3N + 3 CaTe = 3 Na2Te + Ca3N2   -4.48 ± 0.5 eV
2 Na2S + ZrF4 = 4 NaF + ZrS2   -1.53 ± 0.3 eV
2 Sr3N2 + 3 ZrTe2 = 6 SrTe + Zr3N4   -20.88 ± 0.6 eV

* * *

# Lowest-energy products of mixtures of solids, 0 K

La2Se3 + Pd: no products of lower energy found
Hg2Cl2 + EuCl3: no products of lower energy found
NdCl3 + Ni: no products of lower energy found
GaCl3 + PbCl2: no products of lower energy found
Lu2Te3 + 6 Cs → 2 Lu + 3 Cs2Te   -303 ± 40 kJ/mol
LiI + CaI2: no products of lower energy found